# Relaxed crystal structures (computed, machine-learned potential, ±0.7 kcal/mol per atom)

### Os5C19O19
Space group P-1 (No. 2), 86 atoms in the conventional cell
Cell: a = 8.773 Å, b = 10.081 Å, c = 16.263 Å, α = 99.82 °, β = 93.90 °, γ = 110.37 °
Os ×2 at 0.1553 0.4782 0.7658; neighbours 3 C at 1.89–1.94 Å, 4 Os at 2.90–2.94 Å
Os ×2 at 0.9743 0.1840 0.6751; neighbours 4 C at 1.91–1.96 Å, 2 Os at 2.85–2.90 Å
Os ×2 at 0.1856 0.7357 0.8876; neighbours 4 C at 1.91–1.97 Å, 2 Os at 2.85–2.90 Å
Os ×2 at 0.5720 0.2456 0.2228; neighbours 4 C at 1.91–1.96 Å, 2 Os at 2.85–2.94 Å
Os ×2 at 0.6854 0.6891 0.3380; neighbours 4 C at 1.91–1.96 Å, 2 Os at 2.85–2.94 Å
C ×2 at 0.0704 0.7476 0.4267; neighbours 1 O at 1.14 Å, 1 Os at 1.96 Å
C ×2 at 0.7036 0.1714 0.2903; neighbours 1 O at 1.14 Å, 1 Os at 1.95 Å
C ×2 at 0.0156 0.1345 0.7835; neighbours 1 O at 1.14 Å, 1 Os at 1.96 Å
C ×2 at 0.7464 0.1375 0.6852; neighbours 1 O at 1.15 Å, 1 Os at 1.91 Å
C ×2 at 0.9558 0.0014 0.6102; neighbours 1 O at 1.14 Å, 1 Os at 1.91 Å
C ×2 at 0.3288 0.1591 0.5786; neighbours 1 O at 1.14 Å, 1 Os at 1.91 Å
C ×2 at 0.9363 0.4607 0.3261; neighbours 1 O at 1.15 Å, 1 Os at 1.94 Å
C ×2 at 0.4469 0.3281 0.1564; neighbours 1 O at 1.14 Å, 1 Os at 1.96 Å
C ×2 at 0.4582 0.2693 0.3178; neighbours 1 O at 1.15 Å, 1 Os at 1.92 Å
C ×2 at 0.0306 0.7623 0.8059; neighbours 1 O at 1.14 Å, 1 Os at 1.95 Å
C ×2 at 0.6553 0.7898 0.2494; neighbours 1 O at 1.14 Å, 1 Os at 1.95 Å
C ×2 at 0.5452 0.4237 0.6823; neighbours 1 O at 1.14 Å, 1 Os at 1.92 Å
C ×2 at 0.9559 0.4210 0.8118; neighbours 1 O at 1.15 Å, 1 Os at 1.89 Å
C ×2 at 0.9824 0.3324 0.0433; neighbours 1 O at 1.14 Å, 1 Os at 1.92 Å
C ×2 at 0.7253 0.5819 0.4219; neighbours 1 O at 1.14 Å, 1 Os at 1.96 Å
C ×2 at 0.7290 0.5731 0.1466; neighbours 1 O at 1.15 Å, 1 Os at 1.94 Å
C ×2 at 0.4333 0.0544 0.1676; neighbours 1 O at 1.15 Å, 1 Os at 1.91 Å
C ×2 at 0.7352 0.0650 0.0583; neighbours 1 O at 1.14 Å, 1 Os at 1.91 Å
C ×2 at 0.3352 0.6969 0.9676; neighbours 1 O at 1.14 Å, 1 Os at 1.97 Å
O ×2 at 0.1648 0.6144 0.1593; neighbours 1 C at 1.15 Å
O ×2 at 0.8891 0.2852 0.5146; neighbours 1 C at 1.14 Å
O ×2 at 0.3374 0.3965 0.9061; neighbours 1 C at 1.15 Å
O ×2 at 0.6846 0.4827 0.6947; neighbours 1 C at 1.14 Å
O ×2 at 0.3633 0.3697 0.1202; neighbours 1 C at 1.14 Å
O ×2 at 0.0045 0.5745 0.6207; neighbours 1 C at 1.15 Å
O ×2 at 0.2304 0.8792 0.6690; neighbours 1 C at 1.14 Å
O ×2 at 0.0646 0.2191 0.2374; neighbours 1 C at 1.14 Å
O ×2 at 0.6523 0.0593 0.8665; neighbours 1 C at 1.15 Å
O ×2 at 0.0299 0.1022 0.8466; neighbours 1 C at 1.14 Å
O ×2 at 0.3393 0.0691 0.5286; neighbours 1 C at 1.14 Å
O ×2 at 0.4149 0.6771 0.0185; neighbours 1 C at 1.14 Å
O ×2 at 0.9445 0.8922 0.5708; neighbours 1 C at 1.14 Å
O ×2 at 0.9246 0.6280 0.0012; neighbours 1 C at 1.14 Å
O ×2 at 0.6898 0.9456 0.0257; neighbours 1 C at 1.14 Å
O ×2 at 0.3917 0.2752 0.3757; neighbours 1 C at 1.15 Å
O ×2 at 0.6076 0.1056 0.6851; neighbours 1 C at 1.15 Å
O ×2 at 0.7386 0.5190 0.4722; neighbours 1 C at 1.14 Å
O ×2 at 0.6312 0.8505 0.1999; neighbours 1 C at 1.14 Å
Volume 658.0 Å³ per formula unit, formation energy -697 kcal/mol

### CaCrBiO5
Space group Pbca (No. 61), 64 atoms in the conventional cell
Cell: a = 5.433 Å, b = 15.317 Å, c = 11.076 Å
Ca ×8 at 0.0086 0.5550 0.3585; neighbours 7 O at 2.34–2.44 Å
Cr ×8 at 0.4837 0.4033 0.4052; neighbours 4 O at 1.66–1.75 Å
Bi ×8 at 0.4541 0.7657 0.8475; neighbours 5 O at 2.11–2.47 Å
O ×8 at 0.4597 0.3004 0.3374; neighbours 1 Cr at 1.75 Å, 2 Bi at 2.33–2.47 Å
O ×8 at 0.8009 0.9294 0.0482; neighbours 1 Cr at 1.68 Å, 2 Ca at 2.40–2.42 Å
O ×8 at 0.7395 0.8451 0.7676; neighbours 2 Bi at 2.11–2.16 Å, 2 Ca at 2.34–2.42 Å
O ×8 at 0.1376 0.4706 0.1852; neighbours 1 Cr at 1.66 Å, 2 Ca at 2.42–2.44 Å
O ×8 at 0.6589 0.1192 0.0328; neighbours 1 Cr at 1.74 Å, 1 Bi at 2.29 Å, 1 Ca at 2.38 Å
Volume 115.2 Å³ per formula unit, formation energy -387 kcal/mol